Mixtures of solids and their lowest-energy products at 0 K (calculated, from a machine-learned potential)

SiCl4 + NiCl2: no products of lower energy found

ZrO2 + As2O5: no products of lower energy found

3 Tb2Se3 + Cr2Se3 ⟶ 2 Tb3CrSe6
Formation energies (kcal/mol): Tb2Se3 -250; Cr2Se3 -83; Tb3CrSe6 -419.
ΔE = 2×(-419) − 3×(-250) − 1×(-83) = -5 ± 14 kcal/mol

AuCl3 + ReCl4: no products of lower energy found

5 La2Se3 + 2 GeSe2 ⟶ 2 Ge + La10Se19
Formation energies (kcal/mol): La2Se3 -265.54; GeSe2 -22.39; Ge 0.00; La10Se19 -1380.85.
ΔE = 2×(0.00) + 1×(-1380.85) − 5×(-265.54) − 2×(-22.39) ≈ -8 ± 30 kcal/mol

ThCl4 + TlCl: no products of lower energy found

3 Ag2Te + 2 Lu ⟶ 6 Ag + Lu2Te3
Formation energies (kcal/mol): Ag2Te -8; Lu 0; Ag 0; Lu2Te3 -182.
ΔE = 6×(0) + 1×(-182) − 3×(-8) − 2×(0) = -158 ± 10 kcal/mol

5 TcI4 + 4 Ta ⟶ 5 Tc + 4 TaI5
Formation energies (kcal/mol): TcI4 -13.9; Ta 0.0; Tc 0.0; TaI5 -70.1.
ΔE = 5×(0.0) + 4×(-70.1) − 5×(-13.9) − 4×(0.0) ≈ -211 ± 13 kcal/mol

SiCl4 + Ir: no products of lower energy found
3 Cs2O + 2 La ⟶ 6 Cs + La2O3   -774 ± 20 kJ/mol
HfO2 + Tc2O7: no products of lower energy found

SiCl4 + Au: no products of lower energy found
ZrI4 + 2 Eu -> Zr + 2 EuI2   -6.40 ± 0.14 eV
InBr3 + RuBr3: no products of lower energy found
3 Cr2Te3 + 6 Tl -> 2 Cr + Tl2Te + 4 CrTlTe2   -0.81 ± 0.8 eV
IrCl3 + BiCl3: no products of lower energy found
Al2S3 + Gd2S3: no products of lower energy found
WTe2 + 4 Os -> OsTe2 + WOs3   -0.31 ± 0.3 eV
2 HoCl3 + 3 Eu -> 2 Ho + 3 EuCl2   -5.61 ± 0.2 eV
HoN + Hf3N4: no products of lower energy found
SrBr2 + Hg2Br2: no products of lower energy found

SiCl4 + CeCl3: no products of lower energy found
VF5 + YF3: no products of lower energy found
NdI3 + Ta: no products of lower energy found
EuBr2 + Au: no products of lower energy found